# Relaxed crystal structures (calculated, ±0.7 kcal/mol per atom)

NaNO3
Space group R-3c (No. 167), 30 atoms in the conventional cell
Cell: a = 5.050 Å, c = 16.353 Å
Na ×6 at 0.6667 0.3333 0.3333; neighbours 6 O at 2.37 Å
N ×6 at 0.6667 0.3333 0.5833; neighbours 3 O at 1.25 Å
O ×18 at 0.4194 0.0861 0.5833; neighbours 1 N at 1.25 Å, 2 Na at 2.37 Å
Volume 60.2 Å³ per formula unit, formation energy -116 kcal/mol
Same arrangement of atoms: CoCO3, NaCO3, CdCO3, CaCO3

Sm3AuO6
Space group P-1 (No. 2), 10 atoms in the conventional cell
Cell: a = 3.696 Å, b = 5.593 Å, c = 7.035 Å, α = 90.82 °, β = 103.04 °, γ = 90.97 °
Sm ×2 at 0.6121 0.5280 0.7675; neighbours 7 O at 2.25–2.56 Å
Sm ×1 at 0.0000 0.0000 0.5000; neighbours 8 O at 2.34–3.11 Å
Au ×1 at 0.0000 0.0000 0.0000; neighbours 4 O at 1.99–2.01 Å
O ×2 at 0.8412 0.6987 0.1145; neighbours 1 Au at 2.01 Å, 4 Sm at 2.39–3.11 Å
O ×2 at 0.5164 0.2552 0.5216; neighbours 4 Sm at 2.25–2.34 Å
O ×2 at 0.1286 0.7926 0.7935; neighbours 1 Au at 1.99 Å, 3 Sm at 2.34–2.38 Å
Volume 141.6 Å³ per formula unit, formation energy -680 kcal/mol

WReO6
Space group P2_1 (No. 4), 16 atoms in the conventional cell
Cell: a = 5.297 Å, b = 5.297 Å, c = 7.613 Å, β = 90.01 °
Re ×2 at 0.7497 0.5000 0.2297; neighbours 6 O at 1.78–2.00 Å
W ×2 at 0.7503 0.5000 0.7279; neighbours 6 O at 1.79–2.05 Å
O ×2 at 0.0007 0.7537 0.7498; neighbours 1 Re at 1.86 Å, 1 W at 1.90 Å
O ×2 at 0.4999 0.2463 0.7527; neighbours 1 Re at 1.86 Å, 1 W at 1.90 Å
O ×2 at 0.4966 0.7504 0.7527; neighbours 1 Re at 1.86 Å, 1 W at 1.90 Å
O ×2 at 0.0040 0.2496 0.7498; neighbours 1 Re at 1.86 Å, 1 W at 1.90 Å
O ×2 at 0.2471 0.0000 0.0035; neighbours 1 Re at 1.78 Å, 1 W at 2.05 Å
O ×2 at 0.7470 0.5000 0.4924; neighbours 1 W at 1.79 Å, 1 Re at 2.00 Å
Volume 106.8 Å³ per formula unit, formation energy -341 kcal/mol

MnV4O12
Space group P1 (No. 1), 17 atoms in the conventional cell
Cell: a = 4.832 Å, b = 5.250 Å, c = 7.280 Å, α = 82.74 °, β = 89.32 °, γ = 89.54 °
Mn ×1 at 0.9979 0.3923 0.7058; neighbours 6 O at 1.82–1.95 Å, 1 V at 2.79 Å
V ×1 at 0.9752 0.9792 0.0153; neighbours 6 O at 1.64–2.26 Å
V ×1 at 0.5217 0.5192 0.4813; neighbours 6 O at 1.61–2.31 Å
V ×1 at 0.0186 0.9950 0.4860; neighbours 6 O at 1.65–2.22 Å, 1 Mn at 2.79 Å
V ×1 at 0.4793 0.4921 0.9907; neighbours 6 O at 1.61–2.17 Å
O ×1 at 0.7095 0.2426 0.5888; neighbours 2 V at 1.80–2.16 Å, 1 Mn at 1.87 Å
O ×1 at 0.8855 0.0435 0.2745; neighbours 2 V at 1.66–2.00 Å
O ×1 at 0.6834 0.8461 0.9695; neighbours 2 V at 1.64–2.10 Å
O ×1 at 0.8240 0.7060 0.5882; neighbours 2 V at 1.86–1.99 Å, 1 Mn at 1.95 Å
O ×1 at 0.1863 0.7317 0.0720; neighbours 2 V at 1.66–2.02 Å
O ×1 at 0.6174 0.5253 0.2687; neighbours 2 V at 1.61–2.17 Å
O ×1 at 0.3341 0.5386 0.7721; neighbours 2 V at 1.74–2.31 Å, 1 Mn at 1.90 Å
O ×1 at 0.8180 0.3614 0.9365; neighbours 2 V at 1.83–2.15 Å, 1 Mn at 1.87 Å
O ×1 at 0.1914 0.3559 0.4804; neighbours 2 V at 1.82–2.07 Å, 1 Mn at 1.91 Å
O ×1 at 0.3237 0.2359 0.0832; neighbours 2 V at 1.61–2.26 Å
O ×1 at 0.1143 0.0637 0.7724; neighbours 1 Mn at 1.82 Å, 2 V at 1.88–2.22 Å
O ×1 at 0.3197 0.8530 0.4554; neighbours 2 V at 1.65–1.99 Å
Volume 183.2 Å³ per formula unit, formation energy -854 kcal/mol